Relaxed crystal structure (computed, ±1.2 kcal/mol per atom)

SrTb
Space group P-6m2 (No. 187), 2 atoms in the conventional cell
Cell: a = 3.813 Å, c = 6.337 Å
Sr ×1; neighbours 6 Sr at 3.81 Å, 6 Tb at 3.86 Å
Tb ×1; neighbours 6 Tb at 3.81 Å, 6 Sr at 3.86 Å
Volume 79.8 Å³ per formula unit, formation energy 12 kcal/mol